## Crystal structures (computed, machine-learned potential, ±0.03 eV/atom)

Mg4FeO5
Space group R-3m (No. 166), 30 atoms in the conventional cell
Cell: a = 2.969 Å, c = 36.579 Å
Mg ×6 at 0.6667 0.3333 0.9323; neighbours 6 O at 2.08 Å
Mg ×6 at 0.3333 0.6667 0.8663; neighbours 6 O at 2.10 Å
Fe ×3 at 0.0000 0.0000 0.0000; neighbours 6 O at 2.15 Å
O ×3 at 0.6667 0.3333 0.8333; neighbours 6 Mg at 2.10 Å
O ×6 at 0.0000 0.0000 0.7020; neighbours 3 Mg at 2.08 Å, 3 Fe at 2.15 Å
O ×6 at 0.3333 0.6667 0.7674; neighbours 6 Mg at 2.10 Å
Volume 93.1 Å³ per formula unit, formation energy -2.776 eV/atom
Same arrangement of atoms: Mn4FeS5, InPb4Te5, Mn4VSe5, SmY4Se5

Mg2FeO4
Space group P2_1/c (No. 14), 28 atoms in the conventional cell
Cell: a = 5.138 Å, b = 5.744 Å, c = 10.752 Å, β = 118.10 °
Mg ×4 at 0.8038 0.6283 0.0426; neighbours 6 O at 1.97–2.31 Å
Mg ×4 at 0.5003 0.1228 0.7449; neighbours 6 O at 2.03–2.14 Å
Fe ×4 at 0.7733 0.1278 0.0301; neighbours 6 O at 1.77–2.22 Å
O ×4 at 0.2150 0.3846 0.6052; neighbours 2 Fe at 2.02–2.04 Å, 3 Mg at 2.09–2.14 Å
O ×4 at 0.3073 0.6458 0.8819; neighbours 1 Fe at 1.77 Å, 3 Mg at 1.97–2.31 Å
O ×4 at 0.7023 0.9011 0.1247; neighbours 2 Fe at 1.79–2.22 Å, 2 Mg at 1.99–2.11 Å
O ×4 at 0.2393 0.8621 0.6049; neighbours 1 Fe at 1.96 Å, 4 Mg at 2.01–2.14 Å
Volume 70.0 Å³ per formula unit, formation energy -2.265 eV/atom

MgFe2O5
Space group Cmcm (No. 63), 32 atoms in the conventional cell
Cell: a = 3.868 Å, b = 9.430 Å, c = 9.465 Å
Mg ×4 at 0.0000 0.2084 0.7500; neighbours 6 O at 2.00–2.10 Å
Fe ×8 at 0.0000 0.1385 0.0594; neighbours 6 O at 1.81–1.99 Å
O ×8 at 0.0000 0.0457 0.6137; neighbours 2 Fe at 1.81–1.86 Å, 1 Mg at 2.00 Å
O ×8 at 0.0000 0.3107 0.5524; neighbours 3 Fe at 1.94–1.99 Å, 1 Mg at 2.10 Å
O ×4 at 0.5000 0.2851 0.7500; neighbours 2 Fe at 1.94 Å, 2 Mg at 2.06 Å
Volume 86.3 Å³ per formula unit, formation energy -1.700 eV/atom

MgFe2O4
Space group Cm (No. 8), 112 atoms in the conventional cell
Cell: a = 10.233 Å, b = 5.913 Å, c = 19.589 Å, β = 100.10 °
Mg ×2 at 0.8474 0.0000 0.0295; neighbours 4 O at 1.95–1.97 Å
Mg ×2 at 0.3763 0.0000 0.1250; neighbours 6 O at 2.04–2.08 Å
Mg ×2 at 0.5984 0.0000 0.2822; neighbours 4 O at 1.95–1.98 Å
Mg ×2 at 0.6261 0.5000 0.3757; neighbours 6 O at 2.03–2.08 Å
Mg ×2 at 0.8749 0.0000 0.6247; neighbours 6 O at 2.05–2.07 Å
Mg ×2 at 0.9999 0.0000 0.4998; neighbours 6 O at 2.06–2.08 Å
Mg ×2 at 0.1251 0.5000 0.8740; neighbours 6 O at 2.03–2.08 Å
Mg ×2 at 0.7495 0.0000 0.7492; neighbours 6 O at 2.05–2.08 Å
Fe ×4 at 0.6228 0.7548 0.1250; neighbours 6 O at 1.97–2.06 Å
Fe ×2 at 0.7506 0.5000 0.2528; neighbours 6 O at 1.96–2.08 Å
Fe ×2 at 0.8484 0.5000 0.5335; neighbours 4 O at 1.88–1.91 Å
Fe ×4 at 0.8747 0.2516 0.3756; neighbours 6 O at 1.97–2.04 Å
Fe ×2 at 0.9024 0.0000 0.2192; neighbours 4 O at 1.89–1.92 Å
Fe ×2 at 0.5976 0.5000 0.7811; neighbours 4 O at 1.87–1.90 Å
Fe ×4 at 0.6249 0.2500 0.6246; neighbours 6 O at 1.98–2.04 Å
Fe ×2 at 0.6519 0.0000 0.4673; neighbours 4 O at 1.88–1.91 Å
Fe ×4 at 0.8731 0.2472 0.8738; neighbours 6 O at 1.96–2.07 Å
Fe ×2 at 0.9019 0.5000 0.7172; neighbours 4 O at 1.88–1.92 Å
Fe ×2 at 0.5002 0.0000 0.0022; neighbours 6 O at 1.96–2.07 Å
Fe ×2 at 0.6525 0.5000 0.9694; neighbours 4 O at 1.89–1.93 Å
O ×4 at 0.4482 0.2319 0.0640; neighbours 2 Mg at 1.95–2.04 Å, 2 Fe at 1.96 Å
O ×2 at 0.5647 0.0000 0.1806; neighbours 2 Mg at 1.96–2.04 Å, 2 Fe at 1.97 Å
O ×2 at 0.6782 0.0000 0.0644; neighbours 1 Mg at 1.97 Å, 3 Fe at 2.01 Å
O ×2 at 0.5686 0.5000 0.1864; neighbours 4 Fe at 1.92–2.08 Å
O ×4 at 0.6998 0.7300 0.3152; neighbours 2 Mg at 1.95–2.03 Å, 2 Fe at 1.96 Å
O ×4 at 0.3046 0.2376 0.1868; neighbours 3 Fe at 1.89–2.05 Å, 1 Mg at 2.07 Å
O ×2 at 0.8154 0.5000 0.4355; neighbours 3 Fe at 1.89–2.04 Å, 1 Mg at 2.08 Å
O ×2 at 0.1855 0.0000 0.0675; neighbours 3 Fe at 1.89–2.05 Å, 1 Mg at 2.08 Å
O ×2 at 0.4271 0.0000 0.3156; neighbours 1 Mg at 1.98 Å, 3 Fe at 2.00 Å
O ×4 at 0.9466 0.2407 0.5655; neighbours 2 Fe at 1.88–1.98 Å, 2 Mg at 2.05 Å
O ×2 at 0.8167 0.0000 0.4344; neighbours 3 Fe at 1.91–2.03 Å, 1 Mg at 2.08 Å
O ×4 at 0.0542 0.2415 0.4346; neighbours 2 Fe at 1.88–1.99 Å, 2 Mg at 2.05 Å
O ×2 at 0.5642 0.5000 0.6827; neighbours 3 Fe at 1.90–2.03 Å, 1 Mg at 2.07 Å
O ×2 at 0.9358 0.0000 0.3170; neighbours 3 Fe at 1.89–2.04 Å, 1 Mg at 2.08 Å
O ×2 at 0.6824 0.5000 0.5656; neighbours 3 Fe at 1.91–2.03 Å, 1 Mg at 2.07 Å
O ×2 at 0.0672 0.5000 0.6844; neighbours 3 Fe at 1.91–2.04 Å, 1 Mg at 2.06 Å
O ×4 at 0.6951 0.2426 0.8144; neighbours 2 Fe at 1.87–1.98 Å, 2 Mg at 2.06 Å
O ×4 at 0.8038 0.2414 0.6845; neighbours 2 Fe at 1.88–1.99 Å, 2 Mg at 2.05 Å
O ×2 at 0.3135 0.5000 0.9277; neighbours 2 Fe at 1.96 Å, 2 Mg at 1.96–2.03 Å
O ×2 at 0.6856 0.0000 0.5665; neighbours 3 Fe at 1.91–2.03 Å, 1 Mg at 2.07 Å
O ×2 at 0.9336 0.0000 0.8145; neighbours 3 Fe at 1.90–2.03 Å, 1 Mg at 2.08 Å
O ×2 at 0.8188 0.5000 0.9362; neighbours 4 Fe at 1.93–2.07 Å
O ×4 at 0.0542 0.7377 0.9365; neighbours 3 Fe at 1.90–2.05 Å, 1 Mg at 2.08 Å
O ×2 at 0.9353 0.5000 0.8170; neighbours 3 Fe at 1.92–2.03 Å, 1 Mg at 2.06 Å
Volume 72.9 Å³ per formula unit, formation energy -2.122 eV/atom

MgFe2O4
Space group Cm (No. 8), 84 atoms in the conventional cell
Cell: a = 10.224 Å, b = 5.908 Å, c = 14.455 Å, β = 90.08 °
Mg ×2 at 0.8377 0.5000 0.0415; neighbours 4 O at 1.95–1.98 Å
Mg ×2 at 0.6667 0.0000 0.3331; neighbours 6 O at 2.05–2.08 Å
Mg ×2 at 0.6671 0.5000 0.8326; neighbours 6 O at 2.03–2.07 Å
Mg ×2 at 0.8342 0.0000 0.1673; neighbours 6 O at 2.03–2.08 Å
Mg ×2 at 0.8332 0.5000 0.6660; neighbours 6 O at 2.05–2.08 Å
Mg ×2 at 0.0000 0.5000 0.4997; neighbours 6 O at 2.05–2.07 Å
Fe ×2 at 0.5040 0.5000 0.3779; neighbours 4 O at 1.88–1.91 Å
Fe ×4 at 0.0829 0.7515 0.1673; neighbours 6 O at 1.97–2.04 Å
Fe ×2 at 0.9997 0.0000 0.0037; neighbours 6 O at 1.96–2.07 Å
Fe ×2 at 0.6705 0.0000 0.7085; neighbours 4 O at 1.87–1.90 Å
Fe ×4 at 0.7500 0.7499 0.4996; neighbours 6 O at 1.98–2.04 Å
Fe ×4 at 0.4151 0.7529 0.8324; neighbours 6 O at 1.97–2.06 Å
Fe ×2 at 0.8295 0.5000 0.2896; neighbours 4 O at 1.88–1.91 Å
Fe ×2 at 0.9961 0.0000 0.6234; neighbours 4 O at 1.88–1.92 Å
Fe ×2 at 0.6627 0.0000 0.9586; neighbours 4 O at 1.88–1.92 Å
O ×4 at 0.9279 0.7695 0.0866; neighbours 2 Mg at 1.95–2.03 Å, 2 Fe at 1.96 Å
O ×2 at 0.5037 0.5000 0.2470; neighbours 3 Fe at 1.89–2.04 Å, 1 Mg at 2.08 Å
O ×2 at 0.6556 0.5000 0.0870; neighbours 1 Mg at 1.98 Å, 3 Fe at 2.00–2.01 Å
O ×2 at 0.5054 0.0000 0.2457; neighbours 3 Fe at 1.91–2.03 Å, 1 Mg at 2.08 Å
O ×4 at 0.5914 0.7594 0.4206; neighbours 2 Fe at 1.88–1.98 Å, 2 Mg at 2.05 Å
O ×4 at 0.7427 0.7587 0.2459; neighbours 2 Fe at 1.88–1.99 Å, 2 Mg at 2.05 Å
O ×2 at 0.6700 0.0000 0.5771; neighbours 3 Fe at 1.90–2.03 Å, 1 Mg at 2.07 Å
O ×2 at 0.6635 0.0000 0.0889; neighbours 3 Fe at 1.88–2.04 Å, 1 Mg at 2.08 Å
O ×2 at 0.8273 0.0000 0.4208; neighbours 3 Fe at 1.91–2.03 Å, 1 Mg at 2.07 Å
O ×2 at 0.6723 0.5000 0.5794; neighbours 3 Fe at 1.91–2.04 Å, 1 Mg at 2.07 Å
O ×4 at 0.7570 0.2574 0.7530; neighbours 2 Fe at 1.87–1.98 Å, 2 Mg at 2.06 Å
O ×4 at 0.4090 0.7586 0.5795; neighbours 2 Fe at 1.88–1.99 Å, 2 Mg at 2.05 Å
O ×2 at 0.8375 0.5000 0.9049; neighbours 2 Fe at 1.97 Å, 2 Mg at 1.97–2.03 Å
O ×2 at 0.8301 0.5000 0.4220; neighbours 3 Fe at 1.91–2.03 Å, 1 Mg at 2.07 Å
O ×2 at 0.9954 0.5000 0.7532; neighbours 3 Fe at 1.90–2.03 Å, 1 Mg at 2.08 Å
O ×2 at 0.8403 0.0000 0.9152; neighbours 4 Fe at 1.92–2.07 Å
O ×4 at 0.0753 0.7626 0.9155; neighbours 3 Fe at 1.90–2.05 Å, 1 Mg at 2.07 Å
O ×2 at 0.9962 0.0000 0.7562; neighbours 3 Fe at 1.92–2.03 Å, 1 Mg at 2.06 Å
Volume 72.8 Å³ per formula unit, formation energy -2.125 eV/atom

MgFe10O16
Space group R3m (No. 160), 81 atoms in the conventional cell
Cell: a = 5.933 Å, c = 28.487 Å
Mg ×3 at 0.6667 0.3333 0.1436; neighbours 4 O at 1.97–1.99 Å
Fe ×3 at 0.3333 0.6667 0.1651; neighbours 6 O at 1.96–2.04 Å
Fe ×9 at 0.6706 0.8353 0.0806; neighbours 6 O at 1.95–2.08 Å
Fe ×3 at 0.0000 0.0000 0.3103; neighbours 4 O at 1.85–1.89 Å
Fe ×3 at 0.6667 0.3333 0.0235; neighbours 4 O at 1.85–1.94 Å
Fe ×9 at 0.5046 0.4954 0.2532; neighbours 6 O at 1.94–2.10 Å
Fe ×3 at 0.0000 0.0000 0.1894; neighbours 4 O at 1.89–1.91 Å
O ×9 at 0.0319 0.5159 0.1227; neighbours 3 Fe at 1.96–2.04 Å, 1 Mg at 1.97 Å
O ×3 at 0.3333 0.6667 0.0433; neighbours 4 Fe at 1.89–2.03 Å
O ×9 at 0.8342 0.6685 0.0473; neighbours 3 Fe at 1.85–1.95 Å
O ×3 at 0.0000 0.0000 0.1229; neighbours 4 Fe at 1.89–2.08 Å
O ×9 at 0.3343 0.1672 0.2866; neighbours 3 Fe at 1.85–1.94 Å
O ×3 at 0.6667 0.3333 0.2136; neighbours 1 Mg at 1.99 Å, 3 Fe at 2.01 Å
O ×3 at 0.3333 0.6667 0.2889; neighbours 4 Fe at 1.94–2.03 Å
O ×9 at 0.1775 0.3550 0.2095; neighbours 4 Fe at 1.91–2.10 Å
Volume 289.5 Å³ per formula unit, formation energy -1.786 eV/atom
Same arrangement of atoms: MgAl10O16, ZnAl10O16

Mg3Fe4O7
Space group Imm2 (No. 44), 28 atoms in the conventional cell
Cell: a = 4.311 Å, b = 20.958 Å, c = 2.988 Å
Mg ×4 at 0.0000 0.8586 0.9933; neighbours 6 O at 2.08–2.16 Å
Mg ×2 at 0.5000 0.5000 0.5009; neighbours 6 O at 2.10–2.16 Å
Fe ×4 at 0.0000 0.5718 0.9974; neighbours 6 O at 2.04–2.20 Å
Fe ×4 at 0.0000 0.7163 0.0160; neighbours 6 O at 2.08–2.19 Å
O ×2 at 0.0000 0.5000 0.4631; neighbours 4 Fe at 2.05–2.19 Å, 2 Mg at 2.16 Å
O ×4 at 0.0000 0.6436 0.5345; neighbours 4 Fe at 2.04–2.20 Å, 2 Mg at 2.16 Å
O ×4 at 0.0000 0.7889 0.4886; neighbours 4 Fe at 2.08–2.19 Å, 2 Mg at 2.08–2.10 Å
O ×4 at 0.5000 0.5708 0.9975; neighbours 4 Mg at 2.09–2.11 Å, 2 Fe at 2.16 Å
Volume 135.0 Å³ per formula unit, formation energy -2.120 eV/atom

Mg3FeO4
Space group R-3m (No. 166), 24 atoms in the conventional cell
Cell: a = 2.972 Å, c = 29.336 Å
Mg ×3 at 0.3333 0.6667 0.1667; neighbours 6 O at 2.10 Å
Mg ×6 at 0.0000 0.0000 0.2489; neighbours 6 O at 2.09 Å
Fe ×3 at 0.0000 0.0000 0.0000; neighbours 6 O at 2.15 Å
O ×6 at 0.3333 0.6667 0.0440; neighbours 3 Mg at 2.09 Å, 3 Fe at 2.15 Å
O ×6 at 0.0000 0.0000 0.1255; neighbours 6 Mg at 2.10 Å
Volume 74.8 Å³ per formula unit, formation energy -2.687 eV/atom
Same arrangement of atoms: Y4GeS3, SrPb3S4, Sm3HoS4, CdPb3Se4